Isostructural Mg6ZW, Z = Ti, Cr, Fe and Co, Amm2 (No. 38) (computed, machine-learned potential, ±0.05 eV/atom)

| compound | a (Å) | b (Å) | c (Å) | volume per formula unit (Å³) | Z–W distance (Å) | formation energy (eV/atom) |
| --- | --- | --- | --- | --- | --- | --- |
| Mg6TiW | 4.811 | 5.966 | 10.990 | 157.7 | 2.69 | 0.280 |
| Mg6CrW | 4.761 | 5.912 | 10.846 | 152.7 | 2.69 | 0.373 |
| Mg6FeW | 4.720 | 5.885 | 10.740 | 149.2 | 2.67 | 0.348 |
| Mg6CoW | 4.688 | 5.836 | 10.766 | 147.3 | 2.63 | 0.330 |

---

Isostructural Mg6JW, J = Y, Zr, Nb and Mo, Amm2 (No. 38) (±1.2 kcal/mol per atom)

compound,a (Å),b (Å),c (Å),volume per formula unit (Å³),J–W distance (Å),energy of formation (kcal/mol)
Mg6YW,5.046,6.145,11.325,175.6,3.07,61
Mg6ZrW,5.019,5.840,11.203,164.2,2.92,60
Mg6NbW,4.960,5.739,10.962,156.0,2.87,73
Mg6MoW,4.887,5.719,10.776,150.6,2.86,81